## Relaxed crystal structure (calculated, ±3 kJ/mol per atom)

### CoHoO3
Space group Pnma (No. 62), 20 atoms in the conventional cell
Cell: a = 5.422 Å, b = 7.322 Å, c = 5.102 Å
Ho ×4 at 0.4272 0.2500 0.5200
Co ×4 at 0.5000 0.0000 0.0000
O ×8 at 0.8018 0.9497 0.1917
O ×4 at 0.9712 0.7500 0.6009
Volume 50.6 Å³ per formula unit, formation energy −1271 kJ/mol